# Crystal structures of NaCaGaSi2O7 (computed, ±7 meV/atom)

1) P2_12_12_1, 174.3 Å³ per formula unit, relative energy 588 meV/atom; a = 7.102 Å, b = 9.193 Å, c = 10.680 Å
   Na: 5 O at 2.23–2.37 Å
   Ca: 6 O at 2.29–2.67 Å
   Ga: 2 O at 1.97–2.07 Å
   Si: 4 O at 1.57–1.67 Å
   O: 0 to 2 Si at 1.57–1.67 Å, 0 to 1 Ca at 2.29–2.67 Å, 0 to 1 Ga at 1.97–2.07 Å, 0 to 1 Na at 2.23–2.37 Å, 0 to 1 O at 1.49 Å
2) P2_1, 149.2 Å³ per formula unit, relative energy 0 meV/atom; a = 5.046 Å, b = 7.674 Å, c = 7.706 Å, β = 91.5 °
   Na: 8 O at 2.40–2.99 Å
   Ca: 8 O at 2.38–2.66 Å
   Ga: 4 O at 1.81–1.84 Å
   Si: 4 O at 1.58–1.66 Å
   O: 1 to 2 Si at 1.58–1.66 Å, 0 to 2 Ca at 2.38–2.66 Å, 0 to 2 Na at 2.40–2.99 Å, 0 to 1 Ga at 1.81–1.84 Å
3) P2_12_12_1, 148.5 Å³ per formula unit, relative energy 4 meV/atom; a = 7.676 Å, b = 7.712 Å, c = 10.033 Å
   Na: 8 O at 2.35–3.04 Å
   Ca: 8 O at 2.39–2.73 Å
   Ga: 4 O at 1.82–1.84 Å
   Si: 4 O at 1.57–1.66 Å
   O: 1 to 2 Si at 1.57–1.66 Å, 0 to 2 Na at 2.35–3.04 Å, 0 to 2 Ca at 2.39–2.73 Å, 0 to 1 Ga at 1.82–1.84 Å

# Crystal structures of Ca3Mn2Ga2O10 (±3 kcal/mol)

1) P1, 203.9 Å³ per formula unit, relative energy 0.0 kcal/mol; a = 5.310 Å, b = 5.595 Å, c = 7.745 Å, α = 109.3 °, β = 108.4 °, γ = 91.5 °
   Ca: 8 O at 2.21–2.96 Å
   Mn: 6 O at 1.82–2.13 Å
   Ga: 4 O at 1.80–1.87 Å
   O: 0 to 2 Ga at 1.80–1.87 Å, 1 to 3 Ca at 2.21–2.96 Å, 0 to 2 Mn at 1.82–2.13 Å

2) Pc, 203.3 Å³ per formula unit, relative energy 1.2 kcal/mol; a = 5.549 Å, b = 5.280 Å, c = 14.790 Å, β = 110.3 °
   Ca: 8 O at 2.22–2.86 Å
   Mn: 6 O at 1.81–2.07 Å
   Ga: 4 O at 1.80–1.87 Å
   O: 0 to 2 Ga at 1.80–1.87 Å, 0 to 2 Mn at 1.81–2.07 Å, 1 to 3 Ca at 2.22–2.86 Å

# Relaxed crystal structure (±0.03 eV per atom)

Na8Ca2Ga2Si3S3O24
Space group P1 (No. 1), 126 atoms in the conventional cell
Cell: a = 9.027 Å, b = 9.086 Å, c = 22.060 Å, α = 82.62 °, β = 84.23 °, γ = 61.38 °
Na: neighbours 4 to 9 O at 2.18–3.04 Å
Ca: neighbours 7 O at 2.16–2.80 Å
Ga: neighbours 4 to 5 O at 1.80–2.07 Å
Si: neighbours 4 O at 1.58–1.71 Å
S: neighbours 4 O at 1.44–1.53 Å
O: neighbours 0 to 1 Si at 1.58–1.71 Å, 0 to 1 Ca at 2.16–2.80 Å, 0 to 4 Na at 2.18–3.04 Å, 0 to 1 S at 1.44–1.53 Å, 0 to 1 Ga at 1.80–2.07 Å
Volume 524.5 Å³ per formula unit, formation energy -101.07 eV per formula unit